Relaxed crystal structures (computed, machine-learned potential, ±0.03 eV per atom)

LiCuPO4
Space group Pnma (No. 62), 28 atoms in the conventional cell
Cell: a = 9.251 Å, b = 6.072 Å, c = 4.934 Å
Li ×4 at 0.5000 0.5000 0.5000; neighbours 6 O at 2.00–2.43 Å
Cu ×4 at 0.8477 0.2500 0.4614; neighbours 4 O at 1.93–2.09 Å
P ×4 at 0.8116 0.7500 0.4621; neighbours 4 O at 1.54 Å
O ×4 at 0.1641 0.2500 0.2296; neighbours 1 P at 1.54 Å, 1 Cu at 1.94 Å, 2 Li at 2.43 Å
O ×8 at 0.8857 0.5467 0.3402; neighbours 1 P at 1.54 Å, 1 Cu at 1.93 Å, 1 Li at 2.00 Å
O ×4 at 0.6496 0.7500 0.3842; neighbours 1 P at 1.55 Å, 1 Cu at 2.09 Å, 2 Li at 2.13 Å
Volume 69.3 Å³ per formula unit, formation energy -14.55 eV per formula unit

Tc3Te
Space group Fm-3m (No. 225), 16 atoms in the conventional cell
Cell: a = 6.292 Å
Tc ×8 at 0.2500 0.7500 0.2500; neighbours 10 Tc at 2.72–3.15 Å, 4 Te at 2.72 Å
Tc ×4 at 0.5000 0.0000 0.5000; neighbours 8 Tc at 2.72 Å, 6 Te at 3.15 Å
Te ×4 at 0.5000 0.0000 0.0000; neighbours 14 Tc at 2.72–3.15 Å
Volume 62.3 Å³ per formula unit, formation energy 1.37 eV per formula unit
Same arrangement of atoms: Mg3Ru, Pd3Sb, Mn3Al, LuAg3

Cs2KLaCl6
Space group Fm-3m (No. 225), 40 atoms in the conventional cell
Cell: a = 11.344 Å
Cs ×8 at 0.2500 0.2500 0.2500; neighbours 12 Cl at 4.01 Å
K ×4 at 0.0000 0.5000 0.5000; neighbours 6 Cl at 2.92 Å
La ×4 at 0.5000 0.0000 0.0000; neighbours 6 Cl at 2.75 Å
Cl ×24 at 0.7423 0.5000 0.5000; neighbours 1 La at 2.75 Å, 1 K at 2.92 Å, 4 Cs at 4.01 Å
Volume 364.9 Å³ per formula unit, formation energy -24.67 eV per formula unit
Same arrangement of atoms: Ba2RhNbO6, Sr2TbReO6, Rb2LiTbCl6, Cs2LiMoCl6

MgFe3O3F3
Space group P1 (No. 1), 10 atoms in the conventional cell
Cell: a = 5.229 Å, b = 5.241 Å, c = 5.864 Å, α = 89.68 °, β = 64.66 °, γ = 60.08 °
Mg ×1 at 0.4073 0.2955 0.8914; neighbours 3 F at 1.95 Å, 3 O at 2.12–2.16 Å
Fe ×1 at 0.8786 0.0598 0.1883; neighbours 3 O at 1.89 Å
Fe ×1 at 0.0446 0.4766 0.4286; neighbours 3 O at 2.03–2.13 Å, 3 F at 2.05–2.13 Å
Fe ×1 at 0.6483 0.6748 0.0242; neighbours 3 O at 1.89–1.91 Å, 3 F at 2.15–2.21 Å
O ×1 at 0.9106 0.6810 0.1681; neighbours 3 Fe at 1.91–2.03 Å, 1 Mg at 2.16 Å
O ×1 at 0.2463 0.0689 0.1658; neighbours 3 Fe at 1.89–2.11 Å, 1 Mg at 2.13 Å
O ×1 at 0.5222 0.4050 0.1682; neighbours 3 Fe at 1.89–2.13 Å, 1 Mg at 2.12 Å
F ×1 at 0.5898 0.5312 0.7177; neighbours 1 Mg at 1.95 Å, 2 Fe at 2.12–2.15 Å
F ×1 at 0.8072 0.8810 0.7186; neighbours 1 Mg at 1.95 Å, 2 Fe at 2.13–2.16 Å
F ×1 at 0.1596 0.3130 0.7136; neighbours 1 Mg at 1.95 Å, 2 Fe at 2.05–2.21 Å
Volume 121.4 Å³ per formula unit, formation energy -22.46 eV per formula unit

Relaxed crystal structures (±0.7 kcal/mol per atom)

### Li5CuP2O8
Space group P1 (No. 1), 32 atoms in the conventional cell
Cell: a = 5.233 Å, b = 6.123 Å, c = 9.780 Å, α = 89.92 °, β = 89.94 °, γ = 89.82 °
Li ×1 at 0.1521 0.9989 0.2568; neighbours 4 O at 1.98–2.03 Å
Li ×1 at 0.1639 0.0014 0.7527; neighbours 4 O at 1.96–2.04 Å
Li ×1 at 0.3190 0.2437 0.5033; neighbours 4 O at 1.88–1.97 Å
Li ×1 at 0.3345 0.2518 0.0020; neighbours 4 O at 1.89–1.95 Å
Li ×1 at 0.6793 0.2549 0.7572; neighbours 4 O at 1.94–1.97 Å
Li ×1 at 0.6665 0.2504 0.2520; neighbours 4 O at 1.93–1.97 Å
Li ×1 at 0.8528 0.5031 0.0072; neighbours 4 O at 1.95–2.05 Å
Li ×1 at 0.6680 0.7470 0.2546; neighbours 4 O at 1.93–1.98 Å
Li ×1 at 0.6828 0.7479 0.7550; neighbours 4 O at 1.94–1.97 Å
Li ×1 at 0.3178 0.7451 0.5057; neighbours 4 O at 1.91–1.98 Å
Cu ×1 at 0.8019 0.4959 0.5012; neighbours 4 O at 2.02–2.18 Å
Cu ×1 at 0.3426 0.7640 0.9971; neighbours 4 O at 2.04–2.07 Å
P ×1 at 0.8337 0.0075 0.0021; neighbours 4 O at 1.54 Å
P ×1 at 0.8187 0.9975 0.5015; neighbours 4 O at 1.54 Å
P ×1 at 0.1801 0.4977 0.7489; neighbours 4 O at 1.54 Å
P ×1 at 0.1732 0.4964 0.2504; neighbours 4 O at 1.54 Å
O ×1 at 0.8109 0.9995 0.3445; neighbours 1 P at 1.54 Å, 3 Li at 1.93–1.98 Å
O ×1 at 0.0972 0.9966 0.5513; neighbours 1 P at 1.54 Å, 3 Li at 1.97–2.00 Å
O ×1 at 0.8312 0.0014 0.8448; neighbours 1 P at 1.54 Å, 3 Li at 1.94–1.96 Å
O ×1 at 0.1093 0.0203 0.0565; neighbours 1 P at 1.54 Å, 2 Li at 1.92–1.98 Å, 1 Cu at 2.07 Å
O ×1 at 0.6742 0.1979 0.5586; neighbours 1 P at 1.54 Å, 2 Li at 1.96–1.97 Å, 1 Cu at 2.02 Å
O ×1 at 0.6862 0.2100 0.0524; neighbours 1 P at 1.54 Å, 3 Li at 1.92–2.05 Å
O ×1 at 0.3206 0.2944 0.8042; neighbours 1 P at 1.54 Å, 3 Li at 1.95–2.04 Å
O ×1 at 0.3072 0.2900 0.3060; neighbours 1 P at 1.54 Å, 3 Li at 1.95–2.02 Å
O ×1 at 0.1877 0.4937 0.0933; neighbours 1 P at 1.54 Å, 2 Li at 1.89–1.95 Å, 1 Cu at 2.07 Å
O ×1 at 0.8878 0.4967 0.2904; neighbours 1 P at 1.54 Å, 2 Li at 1.94 Å, 1 Cu at 2.11 Å
O ×1 at 0.1816 0.4908 0.5919; neighbours 1 P at 1.54 Å, 2 Li at 1.88–1.91 Å, 1 Cu at 2.18 Å
O ×1 at 0.9045 0.5015 0.8044; neighbours 1 P at 1.54 Å, 3 Li at 1.96–2.00 Å
O ×1 at 0.3053 0.7032 0.3055; neighbours 1 P at 1.54 Å, 3 Li at 1.98–2.03 Å
O ×1 at 0.3208 0.7092 0.7908; neighbours 1 P at 1.55 Å, 2 Li at 1.94–2.00 Å, 1 Cu at 2.05 Å
O ×1 at 0.6757 0.7955 0.5563; neighbours 1 P at 1.54 Å, 2 Li at 1.96 Å, 1 Cu at 2.02 Å
O ×1 at 0.7129 0.7960 0.0588; neighbours 1 P at 1.54 Å, 2 Li at 1.95–2.00 Å, 1 Cu at 2.04 Å
Volume 156.7 Å³ per formula unit, formation energy −918 kcal/mol

---

### LiCuPO4
Space group Pbcn (No. 60), 28 atoms in the conventional cell
Cell: a = 4.188 Å, b = 14.635 Å, c = 4.536 Å
Li ×4 at 0.5000 0.7511 0.2500; neighbours 4 O at 1.91–1.97 Å
Cu ×4 at 0.5000 0.9293 0.7500; neighbours 6 O at 1.87–2.34 Å
P ×4 at 0.5000 0.6132 0.7500; neighbours 4 O at 1.53 Å
O ×8 at 0.6946 0.6719 0.9680; neighbours 1 P at 1.54 Å, 2 Li at 1.91–1.97 Å, 1 Cu at 2.34 Å
O ×8 at 0.7641 0.9464 0.0775; neighbours 1 P at 1.53 Å, 2 Cu at 1.87–2.27 Å
Volume 69.5 Å³ per formula unit, formation energy −338 kcal/mol

---

### Li5CuP2O8
Space group Pm (No. 6), 16 atoms in the conventional cell
Cell: a = 4.896 Å, b = 6.145 Å, c = 5.192 Å, β = 90.06 °
Li ×1 at 0.4894 0.0000 0.1597; neighbours 4 O at 1.97–2.03 Å
Li ×2 at 0.9934 0.7512 0.3256; neighbours 4 O at 1.89–1.97 Å
Li ×2 at 0.4920 0.7476 0.6744; neighbours 4 O at 1.94–1.96 Å
Cu ×1 at 0.9976 0.5000 0.8149; neighbours 4 O at 2.04–2.21 Å
P ×1 at 0.9970 0.0000 0.8258; neighbours 4 O at 1.54 Å
P ×1 at 0.5001 0.5000 0.1830; neighbours 4 O at 1.54 Å
O ×1 at 0.8950 0.0000 0.1058; neighbours 1 P at 1.54 Å, 3 Li at 1.97–2.01 Å
O ×1 at 0.3109 0.0000 0.8197; neighbours 1 P at 1.54 Å, 3 Li at 1.94–1.97 Å
O ×2 at 0.8866 0.7991 0.6811; neighbours 1 P at 1.54 Å, 2 Li at 1.94–1.96 Å, 1 Cu at 2.04 Å
O ×2 at 0.3888 0.7069 0.3147; neighbours 1 P at 1.54 Å, 3 Li at 1.95–2.03 Å
O ×1 at 0.8130 0.5000 0.2035; neighbours 1 P at 1.54 Å, 2 Li at 1.89 Å, 1 Cu at 2.21 Å
O ×1 at 0.4180 0.5000 0.8960; neighbours 1 P at 1.54 Å, 2 Li at 1.94 Å, 1 Cu at 2.10 Å
Volume 156.2 Å³ per formula unit, formation energy −919 kcal/mol

---

### LiCuPO4
Space group P2_1/c (No. 14), 28 atoms in the conventional cell
Cell: a = 4.971 Å, b = 9.319 Å, c = 8.344 Å, β = 125.76 °
Li ×4 at 0.2851 0.3180 0.4727; neighbours 4 O at 1.88–2.06 Å
Cu ×4 at 0.7516 0.1166 0.4775; neighbours 5 O at 1.93–2.21 Å
P ×4 at 0.4137 0.9087 0.2367; neighbours 4 O at 1.52–1.57 Å
O ×4 at 0.6158 0.3154 0.4227; neighbours 1 P at 1.52 Å, 1 Li at 1.92 Å, 1 Cu at 1.93 Å
O ×4 at 0.1282 0.6244 0.7533; neighbours 1 P at 1.54 Å, 1 Li at 1.88 Å, 1 Cu at 1.96 Å
O ×4 at 0.4338 0.4322 0.6973; neighbours 1 P at 1.53 Å, 1 Li at 1.89 Å, 1 Cu at 1.96 Å
O ×4 at 0.7425 0.6126 0.9481; neighbours 1 P at 1.57 Å, 1 Li at 2.06 Å, 2 Cu at 2.15–2.21 Å
Volume 78.4 Å³ per formula unit, formation energy −341 kcal/mol

---

### LiCu4P3O12
Space group P-1 (No. 2), 40 atoms in the conventional cell
Cell: a = 7.199 Å, b = 7.571 Å, c = 9.498 Å, α = 110.80 °, β = 110.73 °, γ = 92.02 °
Li ×2 at 0.3892 0.1396 0.4443; neighbours 3 O at 1.92–2.05 Å
Cu ×2 at 0.9966 0.2114 0.5473; neighbours 5 O at 1.93–2.17 Å
Cu ×2 at 0.7254 0.4716 0.0777; neighbours 5 O at 1.90–2.29 Å
Cu ×2 at 0.7202 0.0696 0.0506; neighbours 5 O at 1.91–2.29 Å
Cu ×2 at 0.2536 0.5431 0.2752; neighbours 4 O at 1.88–2.01 Å
P ×2 at 0.6881 0.4513 0.3875; neighbours 4 O at 1.52–1.57 Å
P ×2 at 0.9946 0.7654 0.0830; neighbours 4 O at 1.50–1.55 Å
P ×2 at 0.4002 0.1327 0.7471; neighbours 4 O at 1.50–1.56 Å
O ×2 at 0.5692 0.6525 0.1498; neighbours 1 P at 1.53 Å, 2 Cu at 1.90–2.29 Å
O ×2 at 0.7765 0.6669 0.4812; neighbours 1 P at 1.53 Å, 1 Cu at 1.99 Å, 1 Li at 2.01 Å
O ×2 at 0.1939 0.3908 0.0441; neighbours 1 P at 1.55 Å, 2 Cu at 1.96–2.01 Å
O ×2 at 0.4604 0.4065 0.3348; neighbours 1 P at 1.52 Å, 1 Cu at 1.88 Å
O ×2 at 0.7554 0.3678 0.2446; neighbours 1 P at 1.53 Å, 2 Cu at 1.96–2.29 Å
O ×2 at 0.0625 0.7074 0.2320; neighbours 1 P at 1.55 Å, 2 Cu at 1.92–2.17 Å
O ×2 at 0.1562 0.7489 0.0091; neighbours 1 P at 1.55 Å, 2 Cu at 1.95 Å
O ×2 at 0.5373 0.1003 0.6556; neighbours 1 P at 1.50 Å, 2 Li at 1.92–2.05 Å
O ×2 at 0.5482 0.9708 0.1322; neighbours 1 P at 1.56 Å, 2 Cu at 1.93–2.01 Å
O ×2 at 0.9562 0.9675 0.1318; neighbours 1 P at 1.50 Å, 1 Cu at 1.91 Å
O ×2 at 0.1772 0.0533 0.6246; neighbours 1 P at 1.55 Å, 2 Cu at 1.93–2.07 Å
O ×2 at 0.7752 0.3494 0.5087; neighbours 1 P at 1.57 Å, 2 Cu at 1.93–2.01 Å
Volume 222.5 Å³ per formula unit, formation energy −878 kcal/mol

---

### LiCu2PO4
Space group Pc (No. 7), 16 atoms in the conventional cell
Cell: a = 5.119 Å, b = 5.275 Å, c = 8.022 Å, β = 128.86 °
Li ×2 at 0.9938 0.6800 0.9972; neighbours 4 O at 1.92–1.96 Å
Cu ×2 at 0.4662 0.3317 0.9866; neighbours 4 O at 2.07–2.16 Å
Cu ×2 at 0.2536 0.7911 0.7516; neighbours 4 O at 2.02–2.30 Å
P ×2 at 0.7387 0.1720 0.7464; neighbours 4 O at 1.53–1.55 Å
O ×2 at 0.0260 0.3216 0.9470; neighbours 1 P at 1.55 Å, 1 Li at 1.96 Å, 2 Cu at 2.03–2.07 Å
O ×2 at 0.8455 0.8962 0.7590; neighbours 1 P at 1.54 Å, 1 Li at 1.93 Å, 2 Cu at 2.16–2.20 Å
O ×2 at 0.4248 0.1841 0.7306; neighbours 1 P at 1.53 Å, 1 Li at 1.92 Å, 2 Cu at 2.08–2.30 Å
O ×2 at 0.6686 0.3004 0.5483; neighbours 1 P at 1.55 Å, 1 Li at 1.95 Å, 2 Cu at 2.02–2.11 Å
Volume 84.3 Å³ per formula unit, formation energy −339 kcal/mol

---

### Li2CuPO4
Space group P3_121 (No. 152), 24 atoms in the conventional cell
Cell: a = 4.932 Å, c = 11.891 Å
Li ×6 at 0.3441 0.9112 0.5848; neighbours 4 O at 1.91–2.01 Å
Cu ×3 at 0.0000 0.2534 0.1667; neighbours 2 O at 1.90 Å
P ×3 at 0.0000 0.2432 0.6667; neighbours 4 O at 1.52–1.57 Å
O ×6 at 0.0906 0.8068 0.9750; neighbours 1 P at 1.57 Å, 1 Cu at 1.90 Å, 2 Li at 1.96–2.01 Å
O ×6 at 0.0743 0.4550 0.5647; neighbours 1 P at 1.52 Å, 2 Li at 1.91–1.97 Å
Volume 83.5 Å³ per formula unit, formation energy −413 kcal/mol

---

### LiCu5P2O8
Space group Pm (No. 6), 16 atoms in the conventional cell
Cell: a = 5.105 Å, b = 6.151 Å, c = 5.567 Å, β = 92.90 °
Li ×1 at 0.5131 0.0000 0.1508; neighbours 4 O at 1.95–2.02 Å
Cu ×2 at 0.0240 0.7368 0.3637; neighbours 4 O at 2.08–2.26 Å
Cu ×2 at 0.4584 0.7199 0.6565; neighbours 4 O at 2.00–2.24 Å
Cu ×1 at 0.9495 0.5000 0.7644; neighbours 4 O at 1.92–2.36 Å
P ×1 at 0.9972 0.0000 0.8466; neighbours 4 O at 1.53–1.55 Å
P ×1 at 0.5125 0.5000 0.1709; neighbours 4 O at 1.53–1.55 Å
O ×1 at 0.8942 0.0000 0.0999; neighbours 1 P at 1.53 Å, 1 Li at 1.98 Å, 2 Cu at 2.26 Å
O ×1 at 0.2980 0.0000 0.8504; neighbours 1 P at 1.53 Å, 1 Li at 1.95 Å, 2 Cu at 2.21 Å
O ×2 at 0.8862 0.8024 0.7011; neighbours 1 P at 1.55 Å, 3 Cu at 1.92–2.24 Å
O ×2 at 0.4235 0.7102 0.2978; neighbours 1 P at 1.55 Å, 2 Cu at 2.00–2.10 Å, 1 Li at 2.02 Å
O ×1 at 0.8116 0.5000 0.1622; neighbours 1 P at 1.53 Å, 3 Cu at 2.11–2.36 Å
O ×1 at 0.3822 0.5000 0.9169; neighbours 1 P at 1.53 Å, 3 Cu at 2.03–2.33 Å
Volume 174.6 Å³ per formula unit, formation energy −597 kcal/mol

Isostructural LiQCu2P2, Q = Ce, Sm, Tb and Yb, P-3m1 (No. 164) (±1.2 kcal/mol per atom)

compound,a (Å),c (Å),volume per formula unit (Å³),Q–P distance (Å),formation energy (kcal/mol)
LiCeCu2P2,4.029,6.736,94.7,2.95,-126
LiSmCu2P2,3.999,6.608,91.5,2.89,-125
LiTbCu2P2,3.978,6.545,89.7,2.86,-125
LiYbCu2P2,3.959,6.458,87.7,2.82,-108